Relaxed crystal structure (computed, from a machine-learned potential, ±0.03 eV/atom)

CsSO4
Space group P-1 (No. 2), 12 atoms in the conventional cell
Cell: a = 5.560 Å, b = 5.581 Å, c = 7.494 Å, α = 71.55 °, β = 74.59 °, γ = 86.90 °
Cs ×2 at 0.6219 0.3166 0.7770; neighbours 12 O at 3.08–3.82 Å
S ×2 at 0.9053 0.2171 0.2627; neighbours 4 O at 1.44–1.66 Å
O ×2 at 0.1523 0.2330 0.1346; neighbours 1 S at 1.44 Å, 3 Cs at 3.14–3.19 Å
O ×2 at 0.7085 0.1316 0.2039; neighbours 1 S at 1.44 Å, 3 Cs at 3.13–3.52 Å
O ×2 at 0.9040 0.9705 0.4575; neighbours 1 O at 1.48 Å, 1 S at 1.66 Å, 3 Cs at 3.39–3.82 Å
O ×2 at 0.1524 0.5705 0.6645; neighbours 1 S at 1.44 Å, 3 Cs at 3.08–3.13 Å
Volume 106.3 Å³ per formula unit, formation energy -1.695 eV/atom

---

Relaxed crystal structures

### Cs4V2S4O3
Space group Pnma (No. 62), 52 atoms in the conventional cell
Cell: a = 13.219 Å, b = 8.722 Å, c = 12.157 Å
Cs ×4 at 0.9413 0.7500 0.6421; neighbours 2 O at 3.05 Å, 6 S at 3.49–3.59 Å
Cs ×4 at 0.0869 0.7500 0.3535; neighbours 3 O at 2.95–3.44 Å, 6 S at 3.54–3.72 Å
Cs ×4 at 0.1634 0.7500 0.9974; neighbours 3 O at 3.26–3.68 Å, 6 S at 3.43–3.80 Å
Cs ×4 at 0.3373 0.7500 0.5625; neighbours 3 O at 3.43–3.66 Å, 6 S at 3.49–3.76 Å
V ×8 at 0.6660 0.4471 0.7510; neighbours 2 O at 1.64–1.81 Å, 2 S at 2.16 Å
S ×8 at 0.8647 0.5068 0.4221; neighbours 1 V at 2.16 Å, 6 Cs at 3.49–3.72 Å
S ×8 at 0.5316 0.4849 0.6541; neighbours 1 V at 2.16 Å, 6 Cs at 3.43–3.80 Å
O ×4 at 0.7057 0.2500 0.7350; neighbours 2 V at 1.81 Å, 3 Cs at 2.95–3.68 Å
O ×8 at 0.2411 0.0558 0.2928; neighbours 1 V at 1.64 Å, 4 Cs at 3.05–3.44 Å
Volume 350.4 Å³ per formula unit, formation energy -1.805 eV/atom

---

### Cs3SbO4
Space group Pnma (No. 62), 32 atoms in the conventional cell
Cell: a = 12.764 Å, b = 9.130 Å, c = 6.784 Å
Cs ×8 at 0.3530 0.0060 0.2018; neighbours 8 O at 2.97–4.06 Å
Cs ×4 at 0.4245 0.2500 0.6501; neighbours 6 O at 2.85–3.38 Å
Sb ×4 at 0.3880 0.7500 0.7748; neighbours 4 O at 1.88 Å
O ×4 at 0.2669 0.7500 0.9334; neighbours 1 Sb at 1.88 Å, 5 Cs at 2.85–3.16 Å
O ×4 at 0.5057 0.7500 0.9424; neighbours 1 Sb at 1.88 Å, 5 Cs at 2.90–3.52 Å
O ×8 at 0.3888 0.5803 0.6185; neighbours 1 Sb at 1.88 Å, 6 Cs at 2.97–4.06 Å
Volume 197.6 Å³ per formula unit, formation energy -1.811 eV/atom

---

### Cs3SbO3
Space group P2_13 (No. 198), 28 atoms in the conventional cell
Cell: a = 9.068 Å
Cs ×4 at 0.2776 0.7224 0.2224; neighbours 6 O at 3.06–3.16 Å
Cs ×4 at 0.4804 0.9804 0.5196; neighbours 3 O at 2.86 Å
Cs ×4 at 0.7735 0.2265 0.7265; neighbours 6 O at 3.02–3.22 Å, 1 Sb at 3.62 Å
Sb ×4 at 0.5038 0.5038 0.5038; neighbours 3 O at 1.94 Å, 1 Cs at 3.62 Å
O ×12 at 0.4592 0.0058 0.2064; neighbours 1 Sb at 1.94 Å, 5 Cs at 2.86–3.22 Å
Volume 186.4 Å³ per formula unit, formation energy -1.724 eV/atom

---

### CsSi2SbO7
Space group Pna2_1 (No. 33), 132 atoms in the conventional cell
Cell: a = 20.891 Å, b = 13.535 Å, c = 7.117 Å
Cs ×4 at 0.6692 0.3435 0.2239; neighbours 14 O at 3.05–4.00 Å
Cs ×4 at 0.3368 0.3692 0.2101; neighbours 14 O at 2.98–3.91 Å
Cs ×4 at 0.9909 0.3563 0.2278; neighbours 14 O at 3.12–4.01 Å
Si ×4 at 0.7708 0.1397 0.6997; neighbours 4 O at 1.61 Å
Si ×4 at 0.5719 0.8832 0.2232; neighbours 4 O at 1.60–1.63 Å
Si ×4 at 0.0730 0.3486 0.7216; neighbours 4 O at 1.61–1.63 Å
Si ×4 at 0.9170 0.1542 0.7549; neighbours 4 O at 1.60–1.63 Å
Si ×4 at 0.7496 0.3620 0.6992; neighbours 4 O at 1.61 Å
Si ×4 at 0.0992 0.1266 0.7510; neighbours 4 O at 1.61 Å
Sb ×4 at 0.0005 0.9956 0.9975; neighbours 6 O at 1.93–1.98 Å
Sb ×4 at 0.8307 0.5184 0.4645; neighbours 6 O at 1.96–1.97 Å
Sb ×4 at 0.1670 0.4848 0.4640; neighbours 6 O at 1.95–1.98 Å
O ×4 at 0.9169 0.4571 0.8987; neighbours 1 Si at 1.62 Å, 1 Sb at 1.98 Å, 2 Cs at 3.12–3.40 Å
O ×4 at 0.4132 0.2282 0.7861; neighbours 2 Si at 1.60 Å, 2 Cs at 3.72–3.91 Å
O ×4 at 0.9188 0.9293 0.0588; neighbours 1 Si at 1.61 Å, 1 Sb at 1.98 Å, 2 Cs at 3.23–3.40 Å
O ×4 at 0.4891 0.5532 0.7450; neighbours 2 Sb at 1.93 Å, 2 Cs at 3.59–3.79 Å
O ×4 at 0.2484 0.9300 0.0252; neighbours 1 Si at 1.61 Å, 1 Sb at 1.96 Å, 2 Cs at 2.98–3.76 Å
O ×4 at 0.8267 0.5766 0.7163; neighbours 2 Sb at 1.95 Å, 3 Cs at 3.49–3.92 Å
O ×4 at 0.9519 0.1148 0.9408; neighbours 1 Si at 1.60 Å, 1 Sb at 1.95 Å, 2 Cs at 3.08–3.94 Å
O ×4 at 0.4362 0.7324 0.2630; neighbours 2 Si at 1.61 Å, 1 Cs at 4.01 Å
O ×4 at 0.6139 0.9091 0.0417; neighbours 1 Si at 1.60 Å, 1 Sb at 1.96 Å, 1 Cs at 3.21 Å
O ×4 at 0.3438 0.3878 0.7569; neighbours 2 Si at 1.62 Å, 3 Cs at 3.24–3.90 Å
O ×4 at 0.8778 0.6360 0.0493; neighbours 1 Si at 1.61 Å, 1 Sb at 1.98 Å, 2 Cs at 3.57–3.77 Å
O ×4 at 0.2259 0.3737 0.8820; neighbours 1 Si at 1.61 Å, 1 Sb at 1.97 Å, 2 Cs at 3.29–4.00 Å
O ×4 at 0.7699 0.2530 0.6262; neighbours 2 Si at 1.62 Å, 2 Cs at 3.67–3.76 Å
O ×4 at 0.9511 0.1255 0.5593; neighbours 1 Si at 1.61 Å, 1 Sb at 1.97 Å, 2 Cs at 3.45–4.00 Å
O ×4 at 0.0818 0.0605 0.9320; neighbours 1 Si at 1.61 Å, 1 Sb at 1.97 Å, 2 Cs at 3.05–3.48 Å
O ×4 at 0.8373 0.4585 0.2150; neighbours 2 Sb at 1.95 Å, 2 Cs at 3.50–3.84 Å
O ×4 at 0.5935 0.0995 0.9165; neighbours 1 Si at 1.61 Å, 1 Sb at 1.96 Å, 2 Cs at 3.14–3.97 Å
O ×4 at 0.2088 0.6074 0.3798; neighbours 1 Si at 1.61 Å, 1 Sb at 1.97 Å, 1 Cs at 3.60 Å
O ×4 at 0.4970 0.8914 0.1620; neighbours 2 Si at 1.63 Å, 2 Cs at 3.14–3.45 Å
O ×4 at 0.6753 0.3555 0.7608; neighbours 2 Si at 1.61 Å, 3 Cs at 3.30–3.83 Å
O ×4 at 0.7456 0.9383 0.0247; neighbours 1 Si at 1.62 Å, 1 Sb at 1.97 Å, 2 Cs at 3.07–3.49 Å
Volume 167.7 Å³ per formula unit, formation energy -2.624 eV/atom

---

### Cs12Sn2Sb6O
Space group P-3m1 (No. 164), 21 atoms in the conventional cell
Cell: a = 12.552 Å, c = 6.467 Å
Cs ×6 at 0.4537 0.5463 0.2492; neighbours 10 Cs at 3.80–5.79 Å, 6 Sb at 4.03–4.21 Å, 3 Sn at 4.15–4.63 Å
Cs ×6 at 0.1127 0.8873 0.2690; neighbours 1 O at 2.87 Å, 4 Sb at 3.77–3.93 Å, 6 Cs at 4.16–5.79 Å
Sn ×2 at 0.3333 0.6667 0.7506; neighbours 3 Sb at 2.71 Å, 9 Cs at 4.15–4.63 Å
Sb ×6 at 0.7914 0.2086 0.2460; neighbours 1 Sn at 2.71 Å, 10 Cs at 3.77–4.21 Å
O ×1 at 0.0000 0.0000 0.5000; neighbours 6 Cs at 2.87 Å
Volume 882.4 Å³ per formula unit, formation energy -0.675 eV/atom
Same arrangement of atoms: Cs12Sn2As6O

---

### CsSbTeO6
Space group Imma (No. 74), 36 atoms in the conventional cell
Cell: a = 7.150 Å, b = 7.193 Å, c = 10.159 Å
Cs ×4 at 0.5000 0.2500 0.1242; neighbours 18 O at 3.06–3.64 Å
Sb ×4 at 0.2500 0.2500 0.7500; neighbours 6 O at 1.94–1.97 Å
Te ×4 at 0.0000 0.0000 0.0000; neighbours 6 O at 1.89–1.93 Å
O ×4 at 0.0000 0.2500 0.0682; neighbours 2 Te at 1.93 Å, 3 Cs at 3.12–3.62 Å
O ×4 at 0.5000 0.7500 0.1769; neighbours 2 Sb at 1.94 Å, 3 Cs at 3.06–3.64 Å
O ×16 at 0.8079 0.4496 0.8770; neighbours 1 Te at 1.89 Å, 1 Sb at 1.97 Å, 3 Cs at 3.08–3.64 Å
Volume 130.6 Å³ per formula unit, formation energy -1.614 eV/atom